## Mixtures of solids and their lowest-energy products at 0 K (calculated)

SnS2 + IrS2: no products of lower energy found

TmN + Gd: no products of lower energy found

FeS + WS2: no products of lower energy found

2 P2S5 + 5 Mo = 4 P + 5 MoS2
Formation energies (kJ/mol): P2S5 -135.3; Mo 0.0; P 0.0; MoS2 -277.9.
ΔE = 4×(0.0) + 5×(-277.9) − 2×(-135.3) − 5×(0.0) ≈ -1119 ± 60 kJ/mol

TbI3 + AgI: no products of lower energy found

CeBr3 + ZrBr4: no products of lower energy found

RbCl + AsCl5: no products of lower energy found

SiI4 + 3 Co = 2 CoI2 + CoSi
Formation energies (kJ/mol): SiI4 -206.9; Co 0.0; CoI2 -87.2; CoSi -104.3.
ΔE = 2×(-87.2) + 1×(-104.3) − 1×(-206.9) − 3×(0.0) ≈ -72 ± 15 kJ/mol

* * *

CoCl2 + DyCl3: no products of lower energy found
2 PaCl5 + Mn → MnCl2 + 2 PaCl4   −62 ± 6 kcal/mol
2 EuO + CdO → Cd + Eu2O3   −52 ± 3 kcal/mol
2 IrCl3 + 3 Ba → 2 Ir + 3 BaCl2   −497 ± 5 kcal/mol
BeBr2 + CoBr2: no products of lower energy found
HgSe + Dy2Se3: no products of lower energy found
PdF4 + 2 XeF6 → PdXe2F16   −16 ± 3 kcal/mol
Tl2O + Ni → 2 Tl + NiO   −18 ± 1.8 kcal/mol
BaO + Na2O: no products of lower energy found
RhF3 + Xe: no products of lower energy found